Relaxed crystal structures (computed, ±0.05 eV/atom)

### Si5P6O25
Space group R-3 (No. 148), 108 atoms in the conventional cell
Cell: a = 7.822 Å, c = 24.085 Å
Si ×3; neighbours 6 O at 1.75 Å
Si ×6; neighbours 6 O at 1.73–1.78 Å
Si ×6; neighbours 4 O at 1.59–1.62 Å
P ×18; neighbours 4 O at 1.50–1.57 Å
O ×18; neighbours 1 P at 1.50 Å, 1 Si at 1.73 Å
O ×18; neighbours 1 P at 1.57 Å, 1 Si at 1.62 Å
O ×3; neighbours 2 Si at 1.59 Å
O ×18; neighbours 1 P at 1.53 Å, 1 Si at 1.78 Å
O ×18; neighbours 1 P at 1.50 Å, 1 Si at 1.75 Å
Volume 425.4 Å³ per formula unit, formation energy -2.751 eV/atom
Same arrangement of atoms: Sn5P6O25, Ge5P6O25

### LiTcO3
Space group Pm-3m (No. 221), 5 atoms in the conventional cell
Cell: a = 3.796 Å
Li ×1
Tc ×1; neighbours 6 O at 1.90 Å
O ×3; neighbours 2 Tc at 1.90 Å
Volume 54.7 Å³ per formula unit, formation energy -1.583 eV/atom
Same arrangement of atoms: HgUO3, AgCoF3

### Na10Al4Nb4Si9S3O48
Space group P1 (No. 1), 234 atoms in the conventional cell
Cell: a = 8.692 Å, b = 15.077 Å, c = 21.874 Å, α = 90.52 °, β = 90.06 °, γ = 90.05 °
Na: neighbours 5 to 8 O at 2.21–3.04 Å
Nb: neighbours 6 O at 1.84–2.22 Å
Al: neighbours 5 to 6 O at 1.77–2.26 Å
Si: neighbours 4 O at 1.57–1.69 Å
S: neighbours 4 O at 1.44–1.50 Å
O: neighbours 0 to 1 S at 1.44–1.50 Å, 0 to 1 Al at 1.77–2.26 Å, 0 to 1 Si at 1.57–1.69 Å, 0 to 3 Na at 2.21–3.04 Å, 0 to 1 Nb at 1.84–2.22 Å
Volume 955.4 Å³ per formula unit, formation energy -2.702 eV/atom

### ScC
Space group P6_3/mmc (No. 194), 4 atoms in the conventional cell
Cell: a = 3.184 Å, c = 6.015 Å
Sc ×2; neighbours 6 C at 2.37 Å, 8 Sc at 3.01–3.18 Å
C ×2; neighbours 6 Sc at 2.37 Å
Volume 26.4 Å³ per formula unit, formation energy 0.013 eV/atom
Same arrangement of atoms: NbC, MnH

### MoW3Te2Se6
Space group P3m1 (No. 156), 12 atoms in the conventional cell
Cell: a = 3.334 Å, c = 35.935 Å
Te ×1; neighbours 3 W at 2.69 Å
Te ×1; neighbours 3 W at 2.69 Å
Mo ×1; neighbours 6 Se at 2.53 Å
W ×1; neighbours 6 Se at 2.54 Å
W ×1; neighbours 6 Te at 2.69 Å, 6 W at 3.33 Å
W ×1; neighbours 6 Se at 2.54 Å
Se ×1; neighbours 3 Mo at 2.53 Å
Se ×1; neighbours 3 W at 2.54 Å
Se ×1; neighbours 3 W at 2.54 Å
Se ×1; neighbours 3 W at 2.54 Å
Se ×1; neighbours 3 Mo at 2.53 Å
Se ×1; neighbours 3 W at 2.54 Å
Volume 346.0 Å³ per formula unit, formation energy -0.498 eV/atom

### SiO2
Space group Ccce (No. 68), 96 atoms in the conventional cell
Cell: a = 14.482 Å, b = 18.236 Å, c = 5.162 Å
Si ×16; neighbours 4 O at 1.61 Å
Si ×16; neighbours 4 O at 1.61–1.63 Å
O ×16; neighbours 2 Si at 1.62 Å
O ×16; neighbours 2 Si at 1.61 Å
O ×8; neighbours 2 Si at 1.61 Å
O ×16; neighbours 2 Si at 1.62 Å
O ×8; neighbours 2 Si at 1.61 Å
Volume 42.6 Å³ per formula unit, formation energy -3.089 eV/atom

### Zr3Tl
Space group Pm-3m (No. 221), 4 atoms in the conventional cell
Cell: a = 4.441 Å
Zr ×3; neighbours 4 Tl at 3.14 Å, 8 Zr at 3.14 Å
Tl ×1; neighbours 12 Zr at 3.14 Å
Volume 87.6 Å³ per formula unit, formation energy -0.231 eV/atom
Same arrangement of atoms: Hg3Bi, NaNd3, Eu3Cr, Mg3Ta

### Cs5Hg19
Space group I4/m (No. 87), 48 atoms in the conventional cell
Cell: a = 11.657 Å, c = 10.674 Å
Cs ×8; neighbours 17 Hg at 3.63–4.11 Å, 4 Cs at 4.87–5.73 Å
Cs ×2; neighbours 16 Hg at 3.75–3.99 Å, 4 Cs at 4.87 Å
Hg ×16; neighbours 5 Hg at 2.97–3.09 Å, 5 Cs at 3.71–4.11 Å
Hg ×4; neighbours 4 Hg at 2.97 Å, 4 Cs at 3.63 Å
Hg ×16; neighbours 6 Hg at 2.99–3.19 Å, 4 Cs at 3.72–4.03 Å
Hg ×2; neighbours 8 Hg at 3.19 Å, 4 Cs at 4.05 Å
Volume 725.2 Å³ per formula unit, formation energy -0.217 eV/atom